## Relaxed crystal structures (calculated, ±5 kJ/mol per atom)

### Li3AuO3
Space group P4_2/mnm (No. 136), 28 atoms in the conventional cell
Cell: a = 9.095 Å, c = 3.530 Å
Li ×8 at 0.6412 0.0916 0.0000; neighbours 4 O at 1.90–2.30 Å
Li ×4 at 0.6692 0.6692 0.0000; neighbours 4 O at 1.94 Å
Au ×4 at 0.1172 0.1172 0.0000; neighbours 4 O at 1.98–2.04 Å
O ×4 at 0.6065 0.6065 0.5000; neighbours 4 Li at 1.94–2.30 Å, 2 Au at 2.04 Å
O ×8 at 0.8819 0.6655 0.0000; neighbours 4 Li at 1.90–1.94 Å, 1 Au at 1.98 Å
Volume 73.0 Å³ per formula unit, formation energy −1030 kJ/mol
Same arrangement of atoms: Li3FeO3, Li3CoO3, Li3CuO3, Li3MnO3

### Li5AuO4
Space group I-4 (No. 82), 20 atoms in the conventional cell
Cell: a = 7.280 Å, c = 3.594 Å
Li ×2 at 0.0000 0.0000 0.5000; neighbours 4 O at 1.95 Å
Li ×8 at 0.6733 0.3090 0.2999; neighbours 4 O at 1.90–2.04 Å
Au ×2 at 0.5000 0.0000 0.7500; neighbours 4 O at 2.02 Å
O ×8 at 0.2331 0.0722 0.7215; neighbours 5 Li at 1.90–2.04 Å, 1 Au at 2.02 Å
Volume 95.2 Å³ per formula unit, formation energy −1593 kJ/mol

### Li5AuO4
Space group Fddd (No. 70), 80 atoms in the conventional cell, origin choice 2
Cell: a = 5.839 Å, b = 7.267 Å, c = 18.879 Å
Li ×8 at 0.1250 0.1250 0.1250; neighbours 4 O at 2.03 Å
Li ×16 at 0.3750 0.8750 0.0201; neighbours 4 O at 1.93–1.98 Å
Li ×16 at 0.1250 0.1250 0.2647; neighbours 4 O at 1.93 Å
Au ×8 at 0.3750 0.8750 0.8750; neighbours 4 O at 2.00 Å
O ×32 at 0.1212 0.8776 0.3016; neighbours 5 Li at 1.93–2.03 Å, 1 Au at 2.00 Å
Volume 100.1 Å³ per formula unit, formation energy −1642 kJ/mol

### LiAuO2
Space group I4_122 (No. 98), 16 atoms in the conventional cell
Cell: a = 4.179 Å, c = 10.537 Å
Li ×4 at 0.0000 0.5000 0.2500; neighbours 4 O at 1.97 Å
Au ×4 at 0.5000 0.5000 0.0000; neighbours 4 O at 1.99 Å
O ×8 at 0.2500 0.7461 0.3750; neighbours 2 Li at 1.97 Å, 2 Au at 1.99 Å
Volume 46.0 Å³ per formula unit, formation energy −376 kJ/mol

### Li2AuPb
Space group F-43m (No. 216), 16 atoms in the conventional cell
Cell: a = 6.546 Å
Li ×4 at 0.5000 0.5000 0.5000; neighbours 4 Pb at 2.83 Å, 4 Li at 2.83 Å, 6 Au at 3.27 Å
Li ×4 at 0.7500 0.2500 0.7500; neighbours 4 Li at 2.83 Å, 4 Au at 2.83 Å, 6 Pb at 3.27 Å
Pb ×4 at 0.7500 0.7500 0.7500; neighbours 4 Au at 2.83 Å, 10 Li at 2.83–3.27 Å
Au ×4 at 0.0000 0.0000 0.0000; neighbours 10 Li at 2.83–3.27 Å, 4 Pb at 2.83 Å
Volume 70.1 Å³ per formula unit, formation energy −154 kJ/mol
Same arrangement of atoms: Li2PdGa, Li2CuSn, Os2CdP, BaSr2Np

### Li2PdAu
Space group Fm-3m (No. 225), 16 atoms in the conventional cell
Cell: a = 5.960 Å
Li ×8 at 0.7500 0.7500 0.7500; neighbours 4 Au at 2.58 Å, 4 Pd at 2.58 Å, 6 Li at 2.98 Å
Pd ×4 at 0.0000 0.0000 0.0000; neighbours 8 Li at 2.58 Å, 6 Au at 2.98 Å
Au ×4 at 0.5000 0.0000 0.0000; neighbours 8 Li at 2.58 Å, 6 Pd at 2.98 Å
Volume 52.9 Å³ per formula unit, formation energy −165 kJ/mol
Same arrangement of atoms: Pm2RuAg, Ta2VRu, TbAg2Cd, BeMnRu2

---

### Li2PtAu
Space group I-4m2 (No. 119), 8 atoms in the conventional cell
Cell: a = 3.783 Å, c = 7.930 Å
Li ×2 at 0.0000 0.5000 0.7500; neighbours 4 Pt at 2.68 Å, 4 Au at 2.74 Å, 4 Li at 2.74 Å
Li ×2 at 0.0000 0.0000 0.5000; neighbours 4 Au at 2.68 Å, 4 Li at 2.74 Å, 4 Pt at 2.74 Å
Pt ×2 at 0.5000 0.0000 0.7500; neighbours 8 Li at 2.68–2.74 Å, 4 Au at 2.74 Å
Au ×2 at 0.5000 0.5000 0.5000; neighbours 8 Li at 2.68–2.74 Å, 4 Pt at 2.74 Å
Volume 56.7 Å³ per formula unit, formation energy -134 kJ/mol

### Li4AuS4
Space group Imm2 (No. 44), 36 atoms in the conventional cell
Cell: a = 7.626 Å, b = 8.261 Å, c = 10.007 Å
Li ×8 at 0.2858 0.2039 0.4856; neighbours 4 S at 2.38–2.52 Å
Li ×4 at 0.2265 0.0000 0.7324; neighbours 5 S at 2.48–2.52 Å
Li ×4 at 0.0000 0.1680 0.3197; neighbours 4 S at 2.42–2.65 Å
Au ×2 at 0.0000 0.0000 0.0157; neighbours 2 S at 2.28 Å
Au ×2 at 0.5000 0.0000 0.1541; neighbours 4 S at 2.37–2.38 Å
S ×4 at 0.5000 0.3706 0.0827; neighbours 1 S at 2.14 Å, 5 Li at 2.46–2.65 Å
S ×4 at 0.2273 0.5000 0.8148; neighbours 1 Au at 2.37 Å, 4 Li at 2.40–2.50 Å
S ×4 at 0.0000 0.6281 0.1465; neighbours 1 S at 2.12 Å, 5 Li at 2.38–2.49 Å
S ×4 at 0.2055 0.5000 0.4749; neighbours 2 Au at 2.28–2.38 Å, 3 Li at 2.48–2.52 Å
Volume 157.6 Å³ per formula unit, formation energy -791 kJ/mol

### Li3AuS2
Space group Ibam (No. 72), 24 atoms in the conventional cell
Cell: a = 5.745 Å, b = 11.198 Å, c = 6.237 Å
Li ×8 at 0.5000 0.2717 0.7500; neighbours 4 S at 2.44–2.50 Å
Li ×4 at 0.0000 0.5000 0.7500; neighbours 4 S at 2.52 Å
Au ×4 at 0.0000 0.0000 0.5000; neighbours 2 S at 2.31 Å
S ×8 at 0.7936 0.3587 0.0000; neighbours 1 Au at 2.31 Å, 6 Li at 2.44–2.52 Å
Volume 100.3 Å³ per formula unit, formation energy -663 kJ/mol

### LiAuS
Space group Fddd (No. 70), 48 atoms in the conventional cell, origin choice 2
Cell: a = 8.896 Å, b = 8.911 Å, c = 11.185 Å
Li ×16 at 0.1250 0.6250 0.2727; neighbours 4 S at 2.50–2.53 Å
Au ×16 at 0.2500 0.0000 0.2500; neighbours 2 S at 2.31 Å
S ×16 at 0.8750 0.6644 0.3750; neighbours 2 Au at 2.31 Å, 4 Li at 2.50–2.53 Å
Volume 55.4 Å³ per formula unit, formation energy -215 kJ/mol